Crystal structures (computed, machine-learned potential, ±0.03 eV per atom)

Y9Al5S21
Space group R3 (No. 146), 210 atoms in the conventional cell
Cell: a = 16.558 Å, c = 18.124 Å
Y ×9; neighbours 7 S at 2.72–2.93 Å
Y ×9; neighbours 8 S at 2.72–3.41 Å
Y ×9; neighbours 7 S at 2.74–2.95 Å
Y ×9; neighbours 7 S at 2.70–3.01 Å
Y ×9; neighbours 8 S at 2.72–3.41 Å
Y ×9; neighbours 7 S at 2.73–2.89 Å
Al ×9; neighbours 4 S at 2.21–2.24 Å
Al ×9; neighbours 4 S at 2.21–2.25 Å
Al ×3; neighbours 6 S at 2.39–2.45 Å
Al ×3; neighbours 6 S at 2.30–2.58 Å
Al ×3; neighbours 6 S at 2.30–2.59 Å
Al ×3; neighbours 6 S at 2.38–2.45 Å
S ×9; neighbours 1 Al at 2.21 Å, 3 Y at 2.72–2.75 Å
S ×9; neighbours 1 Al at 2.21 Å, 3 Y at 2.71–2.75 Å
S ×9; neighbours 1 Al at 2.23 Å, 3 Y at 2.77–3.01 Å
S ×9; neighbours 1 Al at 2.22 Å, 3 Y at 2.73–2.94 Å
S ×9; neighbours 1 Al at 2.24 Å, 3 Y at 2.72–2.89 Å
S ×9; neighbours 1 Al at 2.23 Å, 3 Y at 2.72–2.97 Å
S ×9; neighbours 1 Al at 2.22 Å, 3 Y at 2.81–2.95 Å
S ×9; neighbours 1 Al at 2.25 Å, 3 Y at 2.70–2.93 Å
S ×9; neighbours 1 Al at 2.38 Å, 4 Y at 2.75–3.41 Å
S ×9; neighbours 2 Al at 2.45–2.59 Å, 3 Y at 2.78–2.85 Å
S ×9; neighbours 1 Al at 2.30 Å, 3 Y at 2.73–2.87 Å
S ×9; neighbours 2 Al at 2.45–2.58 Å, 3 Y at 2.78–2.85 Å
S ×9; neighbours 1 Al at 2.30 Å, 3 Y at 2.75–2.85 Å
S ×9; neighbours 1 Al at 2.39 Å, 4 Y at 2.74–3.41 Å
Volume 717.2 Å³ per formula unit, formation energy -71.75 eV per formula unit
Same arrangement of atoms: Er9Al5S21, Dy9Al5S21

Li2FeSi2O6
Space group Pmn2_1 (No. 31), 66 atoms in the conventional cell
Cell: a = 10.133 Å, b = 7.010 Å, c = 9.662 Å
Li ×2; neighbours 4 O at 1.84–2.13 Å
Li ×2; neighbours 4 O at 2.04–2.10 Å
Li ×4; neighbours 5 O at 2.06–2.40 Å
Li ×4; neighbours 5 O at 2.01–2.45 Å
Fe ×2; neighbours 6 O at 2.01–2.30 Å
Fe ×2; neighbours 6 O at 2.09–2.28 Å
Fe ×2; neighbours 6 O at 2.04–2.27 Å
Si ×2; neighbours 4 O at 1.59–1.65 Å
Si ×2; neighbours 4 O at 1.59–1.65 Å
Si ×4; neighbours 4 O at 1.60–1.64 Å
Si ×4; neighbours 4 O at 1.60–1.64 Å
O ×2; neighbours 1 Si at 1.60 Å, 2 Fe at 2.21–2.26 Å, 2 Li at 2.45 Å
O ×2; neighbours 1 Si at 1.59 Å, 1 Li at 1.88 Å, 1 Fe at 2.09 Å
O ×2; neighbours 1 Si at 1.59 Å, 2 Fe at 2.27–2.30 Å, 2 Li at 2.40 Å
O ×2; neighbours 1 Si at 1.60 Å, 1 Li at 1.84 Å, 1 Fe at 2.04 Å
O ×4; neighbours 1 Si at 1.60 Å, 2 Fe at 2.04–2.28 Å, 2 Li at 2.13–2.19 Å
O ×4; neighbours 2 Si at 1.64 Å, 2 Li at 2.04–2.12 Å
O ×4; neighbours 2 Si at 1.64 Å, 2 Li at 2.10 Å
O ×4; neighbours 1 Si at 1.60 Å, 2 Fe at 2.01–2.16 Å, 1 Li at 2.09 Å
O ×4; neighbours 1 Si at 1.60 Å, 2 Li at 2.06–2.11 Å, 1 Fe at 2.13 Å
O ×4; neighbours 1 Si at 1.60 Å, 2 Li at 2.01–2.18 Å, 1 Fe at 2.22 Å
O ×4; neighbours 2 Si at 1.60 Å
Volume 114.4 Å³ per formula unit, formation energy -28.93 eV per formula unit

---

Y3Ni8Al polymorphs (±1.9 kcal/mol)

A) Cmcm, 181.8 Å³ per formula unit, energy above the lowest 0.0 kcal/mol; a = 5.060 Å, b = 8.770 Å, c = 16.389 Å
   Y: 9 to 12 Ni at 2.64–3.07 Å, 1 to 3 Al at 2.92–3.30 Å, 6 Y at 3.32–4.42 Å
   Al: 5 Y at 2.92–3.30 Å, 3 Ni at 2.92 Å
   Ni: 6 Ni at 2.42–2.64 Å, 3 to 6 Y at 2.64–3.07 Å, 0 to 3 Al at 2.92 Å
B) P1, 184.8 Å³ per formula unit, energy above the lowest 5.9 kcal/mol; a = 4.970 Å, b = 4.973 Å, c = 17.235 Å, α = 89.8 °, β = 89.8 °, γ = 60.2 °
   Y: 9 to 12 Ni at 2.63–3.38 Å, 0 to 3 Al at 2.86–3.05 Å, 3 to 6 Y at 3.24–4.39 Å
   Al: 9 Ni at 2.78–3.03 Å, 4 Y at 2.86–3.05 Å
   Ni: 6 Ni at 2.40–2.73 Å, 3 to 6 Y at 2.63–3.38 Å, 0 to 3 Al at 2.78–3.03 Å

---

YQB4 (Pbam), Q = Cr, Mn, Fe and Co (±1.2 kcal/mol per atom)

YCrB4: a 5.919 Å; b 11.442 Å; c 3.443 Å; volume per formula unit 58.3 Å³; energy of formation −97 kcal/mol. YMnB4: a 5.899 Å; b 11.407 Å; c 3.405 Å; volume per formula unit 57.3 Å³; energy of formation −94 kcal/mol. YFeB4: a 5.882 Å; b 11.376 Å; c 3.379 Å; volume per formula unit 56.5 Å³; energy of formation −88 kcal/mol. YCoB4: a 5.882 Å; b 11.393 Å; c 3.378 Å; volume per formula unit 56.6 Å³; energy of formation −87 kcal/mol.

---

YNi12B6 polymorphs (±3 kcal/mol)

A) R-3m, 189.5 Å³ per formula unit, relative energy 0.3 kcal/mol
   Y: 18 Ni at 3.04–3.24 Å, 6 B at 3.10 Å
   Ni: 3 to 4 B at 2.03–2.09 Å, 7 to 9 Ni at 2.46–2.60 Å, 1 to 2 Y at 3.04–3.24 Å
   B: 7 Ni at 2.03–2.09 Å, 1 Y at 3.10 Å
B) Cmc2_1, 190.5 Å³ per formula unit, relative energy 0.0 kcal/mol
   Y: 6 B at 2.97–3.26 Å, 18 Ni at 3.01–3.37 Å
   Ni: 3 to 4 B at 1.97–2.17 Å, 7 to 9 Ni at 2.43–2.65 Å, 1 to 2 Y at 3.01–3.37 Å
   B: 7 Ni at 1.97–2.17 Å, 1 Y at 2.97–3.26 Å

---

YCo4B polymorphs (±7 meV/atom)

A) P-6m2, 75.3 Å³ per formula unit, relative energy 145 meV/atom
   Y: 15 Co at 2.88–3.05 Å, 3 B at 2.88 Å, 2 Y at 3.49 Å
   Co: 2 B at 2.21 Å, 6 Co at 2.31–2.63 Å, 4 Y at 3.05 Å
   Co: 6 Co at 2.31 Å, 3 Y at 2.88 Å
   B: 6 Co at 2.21 Å, 3 Y at 2.88 Å

B) P6/mmm, 74.4 Å³ per formula unit, relative energy 0 meV/atom
   Y: 6 B at 2.90 Å, 12 Co at 2.90 Å, 2 Y at 3.41 Å
   Y: 18 Co at 2.90–3.18 Å, 2 Y at 3.41 Å
   Co: 9 Co at 2.44–2.90 Å, 3 Y at 2.90 Å
   Co: 2 B at 2.05 Å, 7 Co at 2.44–2.90 Å, 4 Y at 2.90–3.18 Å
   B: 6 Co at 2.05 Å, 3 Y at 2.90 Å

---

YNi2B2 polymorphs (±0.8 kcal/mol)

A) C2/c, 60.3 Å³ per formula unit, relative energy 0.0 kcal/mol; a = 8.391 Å, b = 5.240 Å, c = 6.872 Å, β = 127.1 °
   Y (0.000, 0.118, 0.250): 8 B at 2.69–3.29 Å, 10 Ni at 2.81–3.32 Å, 4 Y at 3.65–3.73 Å
   Ni (0.372, 0.093, 0.300): 4 B at 2.02–2.07 Å, 2 Ni at 2.45–2.62 Å, 5 Y at 2.81–3.32 Å
   B (0.330, 0.825, 0.477): 1 B at 1.74 Å, 4 Ni at 2.02–2.07 Å, 4 Y at 2.69–3.29 Å

B) I4/mmm, 56.6 Å³ per formula unit, relative energy 10.8 kcal/mol; a = 3.569 Å, c = 8.885 Å
   Y (0.500, 0.500, 0.500): 8 B at 2.70 Å, 8 Ni at 2.85 Å, 4 Y at 3.57 Å
   Ni (0.000, 0.500, 0.250): 4 B at 2.18 Å, 4 Ni at 2.52 Å, 4 Y at 2.85 Å
   B (0.000, 0.000, 0.391): 1 B at 1.94 Å, 4 Ni at 2.18 Å, 4 Y at 2.70 Å

---

Crystal structure (±1.2 kcal/mol per atom)

### NaYB4H16
Space group Cmcm (No. 63), 88 atoms in the conventional cell
Cell: a = 8.309 Å, b = 12.006 Å, c = 8.887 Å
Na ×4 at 0.5000 0.5000 0.0000; neighbours 10 H at 2.27–2.95 Å, 6 B at 2.82–3.11 Å
Y ×4 at 0.5000 0.1478 0.7500; neighbours 12 H at 2.27–2.33 Å, 4 B at 2.45 Å
B ×8 at 0.5000 0.2658 0.5254; neighbours 4 H at 1.20–1.23 Å, 1 Y at 2.45 Å, 1 Na at 2.82 Å
B ×8 at 0.2579 0.0298 0.7500; neighbours 4 H at 1.20–1.23 Å, 1 Y at 2.46 Å, 2 Na at 3.11 Å
H ×8 at 0.5000 0.3220 0.4143; neighbours 1 B at 1.20 Å, 1 Na at 2.27 Å
H ×8 at 0.5000 0.1663 0.4926; neighbours 1 B at 1.23 Å, 1 Y at 2.30 Å
H ×16 at 0.3808 0.2823 0.6053; neighbours 1 B at 1.23 Å, 1 Y at 2.29 Å, 1 Na at 2.95 Å
H ×8 at 0.1375 0.9746 0.7500; neighbours 1 B at 1.20 Å, 2 Na at 2.52 Å
H ×8 at 0.2277 0.1300 0.7500; neighbours 1 B at 1.23 Å, 1 Y at 2.27 Å
H ×16 at 0.3417 0.0106 0.6388; neighbours 1 B at 1.23 Å, 1 Y at 2.33 Å
Volume 221.6 Å³ per formula unit, formation energy −160 kcal/mol

---

Sr3Y2B4O12 polymorphs (±14 kJ/mol)

A) Pna2_1, 253.1 Å³ per formula unit, energy above the lowest 0.0 kJ/mol; a = 7.270 Å, b = 8.624 Å, c = 16.152 Å
   Sr: 8 to 10 O at 2.40–3.38 Å
   Y: 7 to 8 O at 2.21–2.53 Å
   B: 3 O at 1.35–1.39 Å
   O: 1 B at 1.35–1.39 Å, 0 to 3 Y at 2.21–2.53 Å, 1 to 4 Sr at 2.40–3.38 Å
B) Pnma, 249.2 Å³ per formula unit, energy above the lowest 33.5 kJ/mol; a = 7.394 Å, b = 15.620 Å, c = 8.630 Å
   Sr: 8 to 9 O at 2.40–2.97 Å
   Y: 7 O at 2.24–2.47 Å
   B: 3 O at 1.34–1.40 Å
   O: 1 B at 1.34–1.40 Å, 0 to 2 Y at 2.24–2.47 Å, 1 to 5 Sr at 2.40–2.97 Å